Mixtures of solids and their lowest-energy products at 0 K (calculated)

RbF + MnF2 -> RbMnF3   -14 ± 0.8 kcal/mol
LiF + Re: no products of lower energy found


Crystal structures of RbF (±0.3 kcal/mol)

a) Pm-3m, 37.5 Å³ per formula unit, energy above the lowest 2.7 kcal/mol; a = 3.347 Å
   Rb (0.500, 0.500, 0.500): 8 F at 2.90 Å
   F (0.000, 0.000, 0.000): 8 Rb at 2.90 Å
b) Fm-3m, 43.7 Å³ per formula unit, energy above the lowest 0.0 kcal/mol; a = 5.592 Å
   Rb (0.000, 0.500, 0.500): 6 F at 2.80 Å
   F (0.500, 0.000, 0.000): 6 Rb at 2.80 Å


Rb2LiMF6 in Fm-3m (No. 225): M = Al, Ga and In (±3 kJ/mol per atom)

| compound | a (Å) | M–F distance (Å) | formation energy from the elements (kJ/mol) |
| --- | --- | --- | --- |
| Rb2LiAlF6 | 8.021 | 1.82 | -3365 |
| Rb2LiGaF6 | 8.101 | 1.90 | -3006 |
| Rb2LiInF6 | 8.318 | 2.07 | -2912 |


Mixtures of solids and their lowest-energy products at 0 K

RbF + Pb: no products of lower energy found

24 TiSe2 + 32 Y ⟶ 3 Ti8Se3 + 7 Y2Se3 + 18 YSe
Formation energies (kJ/mol): TiSe2 -355.7; Y 0.0; Ti8Se3 -829.8; Y2Se3 -1059.7; YSe -392.9.
ΔE = 3×(-829.8) + 7×(-1059.7) + 18×(-392.9) − 24×(-355.7) − 32×(0.0) ≈ -8443 ± 150 kJ/mol

RuTe2 + 2 Ca ⟶ Ru + 2 CaTe
Formation energies (kJ/mol): RuTe2 -126.3; Ca 0.0; Ru 0.0; CaTe -365.5.
ΔE = 1×(0.0) + 2×(-365.5) − 1×(-126.3) − 2×(0.0) ≈ -605 ± 18 kJ/mol

ZrS2 + Pm2S3: no products of lower energy found

SnBr2 + AgBr: no products of lower energy found

AlI3 + CdI2: no products of lower energy found

PuO2 + Co: no products of lower energy found

EuO + Be ⟶ Eu + BeO
Formation energies (kJ/mol): EuO -596; Be 0; Eu 0; BeO -611.
ΔE = 1×(0) + 1×(-611) − 1×(-596) − 1×(0) = -15 ± 6 kJ/mol


Rb3XF7 in P4/mbm (No. 127): X = Ti, Cr, Mn and Ni (±0.7 kcal/mol per atom)

- Rb3TiF7: a 8.008 Å, c 5.895 Å, X–F distance 1.86 Å, energy of formation -849 kcal/mol
- Rb3CrF7: a 7.993 Å, c 5.781 Å, X–F distance 1.80 Å, energy of formation -735 kcal/mol
- Rb3MnF7: a 7.924 Å, c 5.832 Å, X–F distance 1.80 Å, energy of formation -727 kcal/mol
- Rb3NiF7: a 7.865 Å, c 5.794 Å, X–F distance 1.77 Å, energy of formation -618 kcal/mol


Mixtures of solids and their lowest-energy products at 0 K

RbF + Ag: no products of lower energy found
PrI3 + TiI4: no products of lower energy found


Relaxed crystal structures (±0.04 eV per atom)

RbTh3F13
Space group Pmc2_1 (No. 26), 34 atoms in the conventional cell
Cell: a = 7.951 Å, b = 7.013 Å, c = 8.547 Å
Rb ×2 at 0.5000 0.9736 0.3023
Th ×4 at 0.7549 0.4743 0.0786
Th ×2 at 0.0000 0.9836 0.9682
F ×2 at 0.5000 0.6494 0.0555
F ×4 at 0.6795 0.5774 0.3216
F ×4 at 0.2208 0.7596 0.9362
F ×4 at 0.2460 0.8454 0.5219
F ×4 at 0.8498 0.9544 0.2430
F ×2 at 0.5000 0.6830 0.6416
F ×2 at 0.0000 0.3216 0.2082
F ×2 at 0.0000 0.6618 0.1152
F ×2 at 0.0000 0.6318 0.4278
Volume 238.3 Å³ per formula unit, formation energy -71.48 eV per formula unit

Rb7Th6F32
Space group R-3 (No. 148), 135 atoms in the conventional cell
Cell: a = 15.457 Å, c = 10.775 Å
Rb ×18 at 0.2472 0.3536 0.6748
Rb ×3 at 0.6667 0.3333 0.3333
Th ×18 at 0.0544 0.8674 0.3225
F ×18 at 0.9497 0.7112 0.2661
F ×18 at 0.7217 0.2056 0.4498
F ×18 at 0.8837 0.2360 0.5933
F ×18 at 0.0441 0.1992 0.4968
F ×18 at 0.0392 0.9036 0.7334
F ×6 at 0.0000 0.0000 0.5838
Volume 743.1 Å³ per formula unit, formation energy -176.56 eV per formula unit

Rb3TiF7
Space group P4/mbm (No. 127), 22 atoms in the conventional cell
Cell: a = 8.008 Å, c = 5.895 Å
Rb ×4 at 0.1898 0.6898 0.5000
Rb ×2 at 0.5000 0.5000 0.0000
Ti ×2 at 0.0000 0.5000 0.0000
F ×8 at 0.3862 0.8862 0.7729
F ×2 at 0.0000 0.0000 0.5000
F ×4 at 0.8360 0.3360 0.0000
Volume 189.0 Å³ per formula unit, formation energy -36.80 eV per formula unit

Rb3TiF6
Space group I4/mmm (No. 139), 20 atoms in the conventional cell
Cell: a = 6.476 Å, c = 9.001 Å
Rb ×4 at 0.0000 0.5000 0.7500
Rb ×2 at 0.5000 0.5000 0.0000
Ti ×2 at 0.5000 0.5000 0.5000
F ×8 at 0.2171 0.7829 0.0000
F ×4 at 0.5000 0.5000 0.2876
Volume 188.7 Å³ per formula unit, formation energy -32.79 eV per formula unit

RbTlF3
Space group Fm-3m (No. 225), 40 atoms in the conventional cell
Cell: a = 9.408 Å
Rb ×8 at 0.2500 0.7500 0.2500
Tl ×4 at 0.0000 0.0000 0.5000
Tl ×4 at 0.5000 0.0000 0.5000
F ×24 at 0.7269 0.0000 0.5000
Volume 104.1 Å³ per formula unit, formation energy -11.52 eV per formula unit

RbTlF4
Space group Pbcm (No. 57), 24 atoms in the conventional cell
Cell: a = 6.146 Å, b = 8.216 Å, c = 8.347 Å
Rb ×4 at 0.4841 0.6890 0.2500
Tl ×4 at 0.0000 0.5000 0.5000
F ×8 at 0.6989 0.9226 0.0673
F ×4 at 0.1402 0.7500 0.5000
F ×4 at 0.8887 0.5256 0.2500
Volume 105.4 Å³ per formula unit, formation energy -14.02 eV per formula unit

Rb2TlVF6
Space group Fm-3m (No. 225), 40 atoms in the conventional cell
Cell: a = 9.043 Å
Rb ×8 at 0.2500 0.2500 0.2500
Tl ×4 at 0.0000 0.5000 0.0000
V ×4 at 0.5000 0.0000 0.5000
F ×24 at 0.0000 0.5000 0.7134
Volume 184.9 Å³ per formula unit, formation energy -28.54 eV per formula unit

Rb2TlYF6
Space group Fm-3m (No. 225), 40 atoms in the conventional cell
Cell: a = 9.511 Å
Rb ×8 at 0.2500 0.7500 0.7500
Y ×4 at 0.0000 0.0000 0.5000
Tl ×4 at 0.0000 0.5000 0.5000
F ×24 at 0.7258 0.0000 0.0000
Volume 215.1 Å³ per formula unit, formation energy -32.44 eV per formula unit


Crystal structures of Rb3FeF6 (±1.5 kcal/mol)

A) I4/mmm, 191.0 Å³ per formula unit, relative energy 14.3 kcal/mol; a = 6.372 Å, c = 9.412 Å
   Rb (0.000, 0.500, 0.250): 8 F at 2.68–3.20 Å
   Rb (0.000, 0.000, 0.500): 10 F at 2.70–3.44 Å
   Fe (0.000, 0.000, 0.000): 6 F at 1.90–2.01 Å
   F (0.298, 0.000, 0.000): 1 Fe at 1.90 Å, 4 Rb at 2.68–3.44 Å
   F (0.000, 0.000, 0.214): 1 Fe at 2.01 Å, 5 Rb at 2.70–3.20 Å

B) Fm-3m, 183.7 Å³ per formula unit, relative energy 0.0 kcal/mol; a = 9.024 Å
   Rb (0.250, 0.750, 0.750): 12 F at 3.21 Å
   Rb (0.500, 0.000, 0.000): 6 F at 2.59 Å
   Fe (0.000, 0.000, 0.000): 6 F at 1.92 Å
   F (0.713, 0.500, 0.000): 1 Fe at 1.92 Å, 5 Rb at 2.59–3.21 Å